Crystal structures (calculated, machine-learned potential, ±5 kJ/mol per atom)

### Cs3Mg3InP12O36
Space group Cm (No. 8), 110 atoms in the conventional cell
Cell: a = 16.086 Å, b = 9.889 Å, c = 12.397 Å, β = 127.34 °
Cs ×4 at 0.4981 0.7150 0.9972
Cs ×2 at 0.4969 0.5000 0.5035
Mg ×2 at 0.2485 0.0000 0.9253
Mg ×2 at 0.2950 0.5000 0.5913
Mg ×2 at 0.2527 0.5000 0.0732
In ×2 at 0.2061 0.0000 0.4093
P ×2 at 0.7334 0.5000 0.1663
P ×4 at 0.6310 0.2085 0.8058
P ×4 at 0.0980 0.2999 0.3686
P ×4 at 0.3709 0.2083 0.1940
P ×2 at 0.1726 0.5000 0.2715
P ×2 at 0.3310 0.0000 0.7315
P ×4 at 0.4037 0.7938 0.6326
P ×2 at 0.7676 0.0000 0.8294
O ×2 at 0.6743 0.5000 0.0175
O ×4 at 0.4039 0.3517 0.6576
O ×4 at 0.3071 0.1270 0.2343
O ×4 at 0.8494 0.3489 0.0687
O ×4 at 0.9855 0.3389 0.3229
O ×4 at 0.6925 0.1270 0.7634
O ×4 at 0.1779 0.3534 0.5052
O ×4 at 0.6459 0.3540 0.7948
O ×4 at 0.3565 0.3537 0.2053
O ×4 at 0.1032 0.3742 0.2577
O ×2 at 0.3306 0.5000 0.7787
O ×4 at 0.5932 0.3482 0.3398
O ×2 at 0.2741 0.5000 0.4082
O ×2 at 0.1664 0.5000 0.1477
O ×2 at 0.3380 0.0000 0.8556
O ×2 at 0.2257 0.0000 0.5964
O ×4 at 0.3965 0.8741 0.7399
O ×4 at 0.3256 0.8507 0.4944
O ×2 at 0.1674 0.0000 0.2144
O ×4 at 0.0151 0.3362 0.6772
O ×4 at 0.6518 0.8479 0.9311
O ×2 at 0.8255 0.0000 0.9787
Volume 783.9 Å³ per formula unit, formation energy -13918 kJ/mol

### Na6Mg3GeP4S2O24
Space group P1 (No. 1), 120 atoms in the conventional cell
Cell: a = 8.677 Å, b = 8.684 Å, c = 21.383 Å, α = 90.07 °, β = 90.32 °, γ = 119.97 °
Na: neighbours 5 to 9 O at 2.24–3.04 Å
Mg: neighbours 6 O at 1.92–2.36 Å
Ge: neighbours 6 O at 1.82–2.04 Å
P: neighbours 4 O at 1.49–1.60 Å
S: neighbours 4 O at 1.43–1.49 Å
O: neighbours 0 to 1 S at 1.43–1.49 Å, 0 to 1 Mg at 1.92–2.36 Å, 0 to 3 Na at 2.24–3.04 Å, 0 to 1 P at 1.49–1.60 Å, 0 to 1 Ge at 1.82–2.04 Å
Volume 465.2 Å³ per formula unit, formation energy -9476 kJ/mol

### TmAu3Al7
Space group R-3c (No. 167), 66 atoms in the conventional cell
Cell: a = 7.969 Å, c = 20.883 Å
Tm ×6 at 0.3333 0.6667 0.6667
Al ×36 at 0.5299 0.6564 0.8039
Al ×6 at 0.0000 0.0000 0.7500
Au ×18 at 0.0073 0.3407 0.9167
Volume 191.4 Å³ per formula unit, formation energy -557 kJ/mol

* * *

Crystal structures (±1.2 kcal/mol per atom)

SrMg14Zr
Space group Amm2 (No. 38), 32 atoms in the conventional cell
Cell: a = 10.381 Å, b = 6.653 Å, c = 11.254 Å
Sr ×2 at 0.0000 0.0000 0.8253; neighbours 10 Mg at 3.23–3.33 Å, 2 Zr at 3.34 Å
Mg ×2 at 0.5000 0.5000 0.8364; neighbours 12 Mg at 3.13–3.33 Å
Mg ×2 at 0.5000 0.0000 0.8320; neighbours 12 Mg at 3.18–3.33 Å
Mg ×4 at 0.0000 0.2593 0.5822; neighbours 2 Zr at 3.10–3.44 Å, 8 Mg at 3.15–3.45 Å, 2 Sr at 3.23–3.30 Å
Mg ×4 at 0.5000 0.2586 0.5854; neighbours 12 Mg at 3.11–3.44 Å
Mg ×8 at 0.2572 0.2444 0.4160; neighbours 10 Mg at 3.13–3.40 Å, 1 Zr at 3.21 Å, 1 Sr at 3.33 Å
Mg ×4 at 0.2413 0.5000 0.6741; neighbours 11 Mg at 3.15–3.37 Å, 1 Zr at 3.21 Å
Mg ×4 at 0.2616 0.0000 0.6543; neighbours 11 Mg at 3.11–3.40 Å, 1 Sr at 3.33 Å
Zr ×2 at 0.0000 0.5000 0.8530; neighbours 10 Mg at 3.10–3.44 Å, 2 Sr at 3.34 Å
Volume 388.6 Å³ per formula unit, formation energy 32 kcal/mol

Tb2Pd3Al9
Space group Cmcm (No. 63), 56 atoms in the conventional cell
Cell: a = 13.091 Å, b = 7.623 Å, c = 9.427 Å
Tb ×8 at 0.1618 0.1675 0.2500; neighbours 11 Al at 3.04–3.17 Å, 6 Pd at 3.42–3.46 Å, 3 Tb at 4.24–4.46 Å
Al ×4 at 0.0000 0.8703 0.2500; neighbours 2 Pd at 2.56 Å, 6 Al at 2.75 Å, 2 Tb at 3.10 Å
Al ×16 at 0.8325 0.8324 0.4239; neighbours 3 Pd at 2.57–2.64 Å, 5 Al at 2.75–2.93 Å, 3 Tb at 3.04–3.08 Å
Al ×8 at 0.0000 0.6669 0.9422; neighbours 3 Pd at 2.60–2.64 Å, 5 Al at 2.77–2.84 Å, 2 Tb at 3.06 Å
Al ×8 at 0.8953 0.5567 0.2500; neighbours 2 Pd at 2.55 Å, 6 Al at 2.74–2.84 Å, 2 Tb at 3.06–3.17 Å
Pd ×8 at 0.1714 0.5000 0.5000; neighbours 8 Al at 2.55–2.64 Å, 4 Tb at 3.46 Å
Pd ×4 at 0.0000 0.0000 0.5000; neighbours 8 Al at 2.56–2.64 Å, 4 Tb at 3.42 Å
Volume 235.2 Å³ per formula unit, formation energy -239 kcal/mol

Be15Hf6Ni8
Space group Fm-3m (No. 225), 116 atoms in the conventional cell
Cell: a = 10.936 Å
Hf ×24 at 0.7915 0.0000 0.0000; neighbours 4 Ni at 2.65 Å, 9 Be at 2.75–3.19 Å, 4 Hf at 3.23 Å
Be ×32 at 0.3234 0.8234 0.3234; neighbours 6 Be at 2.24–2.27 Å, 3 Ni at 2.33 Å, 3 Hf at 2.75 Å
Be ×24 at 0.0000 0.2500 0.7500; neighbours 4 Be at 2.24 Å, 4 Ni at 2.38 Å, 4 Hf at 2.77 Å
Be ×4 at 0.0000 0.5000 0.0000; neighbours 8 Ni at 2.34 Å, 6 Hf at 3.19 Å
Ni ×32 at 0.1236 0.6236 0.1236; neighbours 7 Be at 2.33–2.38 Å, 3 Hf at 2.65 Å, 3 Ni at 2.70 Å
Volume 327.0 Å³ per formula unit, formation energy -275 kcal/mol
Same arrangement of atoms: Be15Zr6Ni8, Be15Zr6Co8, Be15Hf6Cu8, Be15Nb6Ni8